Lowest-energy products of mixtures of solids, 0 K (computed, from a machine-learned potential)

As2O5 + 5 Mg = 2 As + 5 MgO
Formation energies (kJ/mol): As2O5 −912.6; Mg 0.0; As 0.0; MgO −603.7.
ΔE = 2×(0.0) + 5×(−603.7) − 1×(−912.6) − 5×(0.0) ≈ −2106 ± 20 kJ/mol

PbF2 + Cd = Pb + CdF2
Formation energies (kJ/mol): PbF2 −672; Cd 0; Pb 0; CdF2 −705.
ΔE = 1×(0) + 1×(−705) − 1×(−672) − 1×(0) = −33 ± 8 kJ/mol

TcO2 + Au: no products of lower energy found
4 AsBr3 + 3 Nb -> 4 As + 3 NbBr4   -7.25 ± 0.4 eV
MnO + Ag: no products of lower energy found
9 Ho2Se3 + 5 Al2Se3 -> 2 Ho9Al5Se21   -1.13 ± 1.2 eV
2 ReCl4 + VCl5 -> 2 ReCl5 + VCl3   -0.63 ± 0.12 eV
Li2Se + Ti: no products of lower energy found

Li2Te + TiTe2: no products of lower energy found
24 NiF2 + 8 BaF2 -> Ba2Ni3F10 + 3 Ba2Ni7F18   -1.60 ± 0.3 eV
FeF2 + AsF3: no products of lower energy found
UCl6 + 2 Y -> U + 2 YCl3   -9.78 ± 0.18 eV

Ga2O3 + Yb2O3: no products of lower energy found
NdI3 + Hg2I2: no products of lower energy found

Rb2O + Os: no products of lower energy found
Al2O3 + 3 Mg ⟶ 2 Al + 3 MgO   -1.31 ± 0.16 eV

ErF3 + Cu: no products of lower energy found

MnF4 + 2 Ba → Mn + 2 BaF2
Formation energies (kJ/mol): MnF4 -1109; Ba 0; Mn 0; BaF2 -1214.
ΔE = 1×(0) + 2×(-1214) − 1×(-1109) − 2×(0) = -1319 ± 13 kJ/mol